## Crystal structures (computed, machine-learned potential, ±0.05 eV per atom)

Y5S7
Space group C2/m (No. 12), 24 atoms in the conventional cell
Cell: a = 12.751 Å, b = 3.783 Å, c = 11.505 Å, β = 104.67 °
Y ×4 at 0.3880 0.5000 0.0785; neighbours 6 S at 2.66–2.79 Å
Y ×4 at 0.1997 0.5000 0.3117; neighbours 7 S at 2.73–2.93 Å
Y ×2 at 0.0000 0.0000 0.5000; neighbours 6 S at 2.66–2.73 Å
S ×4 at 0.2411 0.5000 0.8524; neighbours 5 Y at 2.75–2.90 Å
S ×4 at 0.0414 0.0000 0.2849; neighbours 4 Y at 2.66–2.73 Å
S ×4 at 0.3407 0.0000 0.4487; neighbours 5 Y at 2.73–2.93 Å
S ×2 at 0.0000 0.5000 0.0000; neighbours 4 Y at 2.66 Å
Volume 268.4 Å³ per formula unit, formation energy -29.01 eV per formula unit

ErRh2
Space group Fd-3m (No. 227), 24 atoms in the conventional cell, origin choice 2
Cell: a = 7.427 Å
Er ×8 at 0.8750 0.3750 0.3750; neighbours 12 Rh at 3.08 Å, 4 Er at 3.22 Å
Rh ×16 at 0.5000 0.0000 0.0000; neighbours 6 Rh at 2.63 Å, 6 Er at 3.08 Å
Volume 51.2 Å³ per formula unit, formation energy -2.19 eV per formula unit
Same arrangement of atoms: CeAl2, NdAl2, EuRh2, LuRh2

CaCuAlSi2O9
Space group P1 (No. 1), 28 atoms in the conventional cell
Cell: a = 4.584 Å, b = 8.462 Å, c = 8.532 Å, α = 84.83 °, β = 82.26 °, γ = 76.32 °
Ca ×1 at 0.2719 0.8649 0.1717; neighbours 8 O at 2.27–2.93 Å
Ca ×1 at 0.7416 0.1579 0.8460; neighbours 8 O at 2.21–2.69 Å
Al ×1 at 0.5329 0.0012 0.4844; neighbours 5 O at 1.86–1.88 Å
Al ×1 at 0.5103 0.4965 0.0127; neighbours 6 O at 1.89–1.92 Å
Cu ×1 at 0.4817 0.2306 0.2319; neighbours 4 O at 1.80–1.88 Å
Cu ×1 at 0.5321 0.7575 0.7823; neighbours 5 O at 1.81–2.32 Å
Si ×1 at 0.0880 0.7380 0.5039; neighbours 4 O at 1.59–1.64 Å
Si ×1 at 0.1063 0.4668 0.7540; neighbours 4 O at 1.58–1.64 Å
Si ×1 at 0.9257 0.2636 0.5093; neighbours 4 O at 1.59–1.64 Å
Si ×1 at 0.9128 0.5344 0.2613; neighbours 4 O at 1.58–1.64 Å
O ×1 at 0.7703 0.8279 0.5980; neighbours 1 Si at 1.62 Å, 1 Al at 1.88 Å, 1 Cu at 1.92 Å
O ×1 at 0.7847 0.5626 0.8434; neighbours 1 Si at 1.63 Å, 1 Cu at 1.85 Å, 1 Al at 1.92 Å
O ×1 at 0.2359 0.1719 0.4102; neighbours 1 Si at 1.62 Å, 1 Al at 1.86 Å, 1 Cu at 1.87 Å
O ×1 at 0.2321 0.4321 0.1759; neighbours 1 Si at 1.63 Å, 1 Cu at 1.88 Å, 1 Al at 1.89 Å
O ×1 at 0.7101 0.0239 0.2741; neighbours 1 Cu at 1.85 Å, 1 Al at 1.88 Å, 2 Ca at 2.68–2.93 Å
O ×1 at 0.7441 0.2881 0.0733; neighbours 1 Cu at 1.80 Å, 1 Al at 1.90 Å, 1 Ca at 2.32 Å
O ×1 at 0.2674 0.9611 0.7351; neighbours 1 O at 1.47 Å, 1 Cu at 1.90 Å, 1 Ca at 2.69 Å
O ×1 at 0.2700 0.7010 0.9441; neighbours 1 Cu at 1.81 Å, 1 Al at 1.91 Å, 1 Ca at 2.49 Å
O ×1 at 0.3070 0.8567 0.4454; neighbours 1 Si at 1.59 Å, 1 Al at 1.86 Å, 1 Ca at 2.36 Å
O ×1 at 0.3568 0.3891 0.8661; neighbours 1 Si at 1.58 Å, 1 Al at 1.90 Å, 1 Ca at 2.30 Å
O ×1 at 0.7009 0.1479 0.5721; neighbours 1 Si at 1.59 Å, 1 Al at 1.86 Å, 1 Ca at 2.38 Å
O ×1 at 0.6591 0.6139 0.1506; neighbours 1 Si at 1.58 Å, 1 Al at 1.89 Å, 1 Ca at 2.43 Å
O ×1 at 0.0115 0.6829 0.3378; neighbours 2 Si at 1.64 Å, 1 Ca at 2.41 Å
O ×1 at 0.0165 0.3191 0.6720; neighbours 2 Si at 1.64 Å, 1 Ca at 2.37 Å
O ×1 at 0.2360 0.5838 0.6143; neighbours 2 Si at 1.61 Å
O ×1 at 0.7786 0.4222 0.4041; neighbours 2 Si at 1.61–1.62 Å
O ×1 at 0.2818 0.0478 0.8742; neighbours 2 O at 1.44–1.47 Å, 3 Ca at 2.47–2.85 Å
O ×1 at 0.5340 0.9566 0.9518; neighbours 1 O at 1.44 Å, 2 Ca at 2.21–2.27 Å, 1 Cu at 2.32 Å
Volume 159.0 Å³ per formula unit, formation energy -35.05 eV per formula unit

NdY3
Space group I4/mmm (No. 139), 8 atoms in the conventional cell
Cell: a = 5.091 Å, c = 10.112 Å
Nd ×2 at 0.5000 0.5000 0.5000; neighbours 12 Y at 3.59 Å
Y ×4 at 0.5000 0.0000 0.7500; neighbours 4 Nd at 3.59 Å, 8 Y at 3.59 Å
Y ×2 at 0.5000 0.5000 0.0000; neighbours 8 Y at 3.59 Å, 4 Nd at 3.60 Å
Volume 131.0 Å³ per formula unit, formation energy 0.23 eV per formula unit
Same arrangement of atoms: LiCu3, PmY3, Tb3Eu, VPt3

Li2FeC2O6
Space group P2_1/c (No. 14), 44 atoms in the conventional cell
Cell: a = 7.582 Å, b = 9.720 Å, c = 8.953 Å, β = 125.56 °
Li ×4 at 0.8799 0.6197 0.3539; neighbours 4 O at 1.85–1.99 Å
Li ×4 at 0.3552 0.6749 0.7217; neighbours 4 O at 1.96–2.09 Å
Fe ×4 at 0.0242 0.1210 0.4468; neighbours 5 O at 2.00–2.15 Å, 1 Fe at 2.64 Å
C ×4 at 0.9801 0.8816 0.2214; neighbours 3 O at 1.27–1.30 Å
C ×4 at 0.4284 0.9736 0.6928; neighbours 3 O at 1.26–1.30 Å
O ×4 at 0.9732 0.3280 0.3845; neighbours 1 C at 1.30 Å, 2 Li at 1.99–2.09 Å, 1 Fe at 2.06 Å
O ×4 at 0.9328 0.8051 0.3079; neighbours 1 C at 1.27 Å, 1 Li at 1.94 Å, 1 Fe at 2.15 Å
O ×4 at 0.9886 0.0128 0.2367; neighbours 1 C at 1.28 Å, 1 Li at 1.92 Å, 1 Fe at 2.03 Å
O ×4 at 0.3043 0.8713 0.6652; neighbours 1 C at 1.29 Å, 1 Li at 1.96 Å, 1 Fe at 2.08 Å
O ×4 at 0.3681 0.4662 0.6995; neighbours 1 C at 1.26 Å, 2 Li at 1.85–2.05 Å
O ×4 at 0.3454 0.0903 0.6102; neighbours 1 C at 1.30 Å, 1 Fe at 2.00 Å, 1 Li at 2.03 Å
Volume 134.2 Å³ per formula unit, formation energy -19.82 eV per formula unit

Bi5Te3O18
Space group C2 (No. 5), 104 atoms in the conventional cell
Cell: a = 16.407 Å, b = 8.805 Å, c = 11.161 Å, β = 101.68 °
Bi ×4 at 0.8439 0.3314 0.5040; neighbours 6 O at 2.05–2.18 Å
Bi ×4 at 0.8161 0.0051 0.1093; neighbours 6 O at 2.12–2.65 Å
Bi ×4 at 0.6129 0.0551 0.7829; neighbours 7 O at 2.29–2.78 Å
Bi ×4 at 0.6369 0.4587 0.2441; neighbours 5 O at 2.16–2.63 Å
Bi ×2 at 0.0000 0.9084 0.5000; neighbours 6 O at 2.30–2.46 Å
Bi ×2 at 0.5000 0.8449 0.0000; neighbours 8 O at 2.14–2.84 Å
Te ×4 at 0.8274 0.6856 0.4840; neighbours 6 O at 1.90–1.96 Å
Te ×4 at 0.5260 0.7065 0.7312; neighbours 6 O at 1.87–1.96 Å
Te ×4 at 0.8509 0.6962 0.9481; neighbours 6 O at 1.88–1.98 Å
O ×4 at 0.7471 0.8148 0.3829; neighbours 1 Te at 1.92 Å, 1 Bi at 2.15 Å
O ×4 at 0.9142 0.3348 0.3643; neighbours 1 Te at 1.95 Å, 2 Bi at 2.12–2.52 Å
O ×4 at 0.9106 0.5184 0.0111; neighbours 1 Te at 1.90 Å, 2 Bi at 2.14–2.43 Å
O ×4 at 0.6163 0.7114 0.8744; neighbours 1 Te at 1.95 Å, 2 Bi at 2.12–2.84 Å
O ×4 at 0.9237 0.7604 0.8480; neighbours 1 Te at 1.88 Å, 1 Bi at 2.16 Å
O ×4 at 0.9297 0.0252 0.3151; neighbours 1 Te at 1.87 Å, 2 Bi at 2.38–2.65 Å
O ×4 at 0.5031 0.9005 0.2117; neighbours 1 Te at 1.92 Å, 2 Bi at 2.35–2.40 Å
O ×4 at 0.7341 0.1391 0.9639; neighbours 1 Te at 1.93 Å, 2 Bi at 2.22–2.64 Å
O ×4 at 0.8913 0.5303 0.5857; neighbours 1 Te at 1.94 Å, 1 Bi at 2.05 Å
O ×4 at 0.7431 0.6798 0.5852; neighbours 1 Te at 1.96 Å, 1 Bi at 2.06 Å
O ×4 at 0.5383 0.6136 0.1629; neighbours 1 Te at 1.92 Å, 2 Bi at 2.17–2.72 Å
O ×4 at 0.7838 0.5113 0.3837; neighbours 1 Te at 1.95 Å, 3 Bi at 2.18–2.78 Å
O ×4 at 0.5901 0.2120 0.6155; neighbours 1 Te at 1.93 Å, 2 Bi at 2.29–2.46 Å
O ×4 at 0.5968 0.2800 0.8899; neighbours 1 Te at 1.98 Å, 2 Bi at 2.35–2.44 Å
O ×4 at 0.7845 0.5864 0.8141; neighbours 1 Te at 1.92 Å, 1 Bi at 2.13 Å
O ×4 at 0.6995 0.3945 0.0849; neighbours 1 Te at 1.93 Å, 2 Bi at 2.29–2.34 Å
O ×4 at 0.6104 0.3370 0.4151; neighbours 1 Te at 1.90 Å, 2 Bi at 2.30 Å
O ×4 at 0.5699 0.6778 0.4027; neighbours 1 Te at 1.96 Å, 1 Bi at 2.08 Å
Volume 394.7 Å³ per formula unit, formation energy -24.70 eV per formula unit

CrV3N3
Space group P6_3/mmc (No. 194), 14 atoms in the conventional cell
Cell: a = 6.586 Å, c = 4.010 Å
V ×6 at 0.8321 0.6643 0.2500; neighbours 4 N at 1.94–2.01 Å, 4 V at 2.77 Å
Cr ×2 at 0.6667 0.3333 0.7500; neighbours 3 N at 1.83 Å
N ×6 at 0.8272 0.6543 0.7500; neighbours 1 Cr at 1.83 Å, 4 V at 1.94–2.01 Å
Volume 75.3 Å³ per formula unit, formation energy -5.40 eV per formula unit

Cs3BN2
Space group I4_1/amd (No. 141), 48 atoms in the conventional cell, origin choice 2
Cell: a = 9.202 Å, c = 14.671 Å
Cs ×8 at 0.0000 0.7500 0.2491; neighbours 1 B at 3.03 Å, 4 N at 3.26–3.32 Å
Cs ×16 at 0.3015 0.4485 0.1250; neighbours 4 N at 3.03–3.17 Å
B ×8 at 0.5000 0.2500 0.9555; neighbours 2 N at 1.36 Å, 1 Cs at 3.03 Å
N ×16 at 0.6475 0.2500 0.9514; neighbours 1 B at 1.36 Å, 6 Cs at 3.03–3.32 Å
Volume 155.3 Å³ per formula unit, formation energy -2.65 eV per formula unit